# Relaxed crystal structure (calculated, ±3 kJ/mol per atom)

YSeF
Space group Pnma (No. 62), 12 atoms in the conventional cell
Cell: a = 7.597 Å, b = 5.677 Å, c = 5.710 Å
Y ×4 at 0.3210 0.7500 0.8717
Se ×4 at 0.8278 0.2500 0.6207
F ×4 at 0.0387 0.7500 0.8685
Volume 61.6 Å³ per formula unit, formation energy −896 kJ/mol

# Relaxed crystal structures (±0.7 kcal/mol per atom)

KLi3PbO4
Space group P-1 (No. 2), 18 atoms in the conventional cell
Cell: a = 5.896 Å, b = 5.899 Å, c = 6.898 Å, α = 72.04 °, β = 72.92 °, γ = 88.25 °
K ×2 at 0.9887 0.5104 0.7499; neighbours 8 O at 2.61–3.23 Å
Li ×2 at 0.1284 0.0506 0.0925; neighbours 4 O at 1.93–2.05 Å
Li ×2 at 0.4612 0.6837 0.8449; neighbours 4 O at 1.99–2.02 Å
Li ×2 at 0.1642 0.0660 0.5529; neighbours 4 O at 1.93–1.99 Å
Pb ×2 at 0.5076 0.7563 0.2975; neighbours 5 O at 2.05–2.31 Å
O ×2 at 0.3601 0.3630 0.4374; neighbours 2 Li at 1.94–2.02 Å, 2 Pb at 2.11–2.31 Å, 2 K at 2.71–2.91 Å
O ×2 at 0.1742 0.8793 0.3653; neighbours 3 Li at 1.93–1.95 Å, 1 Pb at 2.05 Å, 2 K at 2.80–2.92 Å
O ×2 at 0.6713 0.6553 0.0317; neighbours 3 Li at 1.94–2.00 Å, 1 Pb at 2.06 Å, 2 K at 2.61–2.83 Å
O ×2 at 0.7657 0.0600 0.1687; neighbours 4 Li at 1.99–2.05 Å, 1 Pb at 2.17 Å, 2 K at 3.22 Å
Volume 108.8 Å³ per formula unit, formation energy −360 kcal/mol

Ca2BAsO8
Space group I-4 (No. 82), 24 atoms in the conventional cell
Cell: a = 7.070 Å, c = 6.142 Å
Ca ×2 at 0.0000 0.5000 0.2500; neighbours 8 O at 2.42–2.46 Å
Ca ×2 at 0.0000 0.0000 0.5000; neighbours 8 O at 2.30–2.62 Å
B ×2 at 0.5000 0.5000 0.5000; neighbours 4 O at 1.44 Å
As ×2 at 0.5000 0.0000 0.2500; neighbours 4 O at 1.69 Å
O ×8 at 0.9674 0.3156 0.5801; neighbours 1 As at 1.69 Å, 2 Ca at 2.30–2.42 Å
O ×8 at 0.5235 0.3287 0.6229; neighbours 1 B at 1.44 Å, 2 Ca at 2.46–2.62 Å
Volume 153.5 Å³ per formula unit, formation energy −506 kcal/mol